Crystal structures (computed, from a machine-learned potential, ±0.05 eV per atom)

LuMn2
Space group P6_3/mmc (No. 194), 12 atoms in the conventional cell
Cell: a = 5.268 Å, c = 8.526 Å
Lu ×4 at 0.3333 0.6667 0.9372; neighbours 12 Mn at 3.06–3.09 Å, 4 Lu at 3.19–3.22 Å
Mn ×2 at 0.0000 0.0000 0.0000; neighbours 6 Mn at 2.63 Å, 6 Lu at 3.09 Å
Mn ×6 at 0.8311 0.1689 0.7500; neighbours 6 Mn at 2.60–2.67 Å, 6 Lu at 3.06–3.08 Å
Volume 51.2 Å³ per formula unit, formation energy -0.17 eV per formula unit
Same arrangement of atoms: EuRe2, HfCr2, MoFe2, LuFe2

---

Hf
Space group P6_3/mmc (No. 194), 2 atoms in the conventional cell
Cell: a = 3.198 Å, c = 5.056 Å
Hf ×2 at 0.3333 0.6667 0.2500; neighbours 12 Hf at 3.13–3.20 Å
Volume 22.4 Å³ per formula unit, formation energy 0.00 eV per formula unit
Same arrangement of atoms: Sr, Pr, Al, Pu

---

Crystal structures (±5 kJ/mol per atom)

NbVCN
Space group R3m (No. 160), 12 atoms in the conventional cell
Cell: a = 3.047 Å, c = 14.844 Å
Nb ×3; neighbours 3 C at 2.17 Å, 3 N at 2.20 Å
V ×3; neighbours 3 C at 2.05 Å, 3 N at 2.20 Å
C ×3; neighbours 3 V at 2.05 Å, 3 Nb at 2.17 Å
N ×3; neighbours 3 Nb at 2.20 Å, 3 V at 2.20 Å
Volume 39.8 Å³ per formula unit, formation energy -314 kJ/mol

---

CaCu
Space group P2_1/m (No. 11), 20 atoms in the conventional cell
Cell: a = 5.826 Å, b = 4.241 Å, c = 19.370 Å, β = 94.35 °
Ca ×2; neighbours 7 Cu at 3.03–3.22 Å, 10 Ca at 3.75–4.24 Å
Ca ×2; neighbours 7 Cu at 3.04–3.22 Å, 10 Ca at 3.77–4.24 Å
Ca ×2; neighbours 7 Cu at 3.03–3.23 Å, 10 Ca at 3.75–4.24 Å
Ca ×2; neighbours 7 Cu at 3.04–3.23 Å, 10 Ca at 3.77–4.24 Å
Ca ×2; neighbours 7 Cu at 3.03–3.22 Å, 10 Ca at 3.75–4.24 Å
Cu ×2; neighbours 2 Cu at 2.51 Å, 7 Ca at 3.04–3.22 Å
Cu ×2; neighbours 2 Cu at 2.51 Å, 7 Ca at 3.03–3.22 Å
Cu ×2; neighbours 2 Cu at 2.51 Å, 7 Ca at 3.04–3.23 Å
Cu ×2; neighbours 2 Cu at 2.51 Å, 7 Ca at 3.03–3.23 Å
Cu ×2; neighbours 2 Cu at 2.51 Å, 7 Ca at 3.03–3.22 Å
Volume 47.7 Å³ per formula unit, formation energy -18 kJ/mol

---

KHI2O6
Space group P2_1/c (No. 14), 80 atoms in the conventional cell
Cell: a = 6.939 Å, b = 8.150 Å, c = 21.653 Å, β = 97.56 °
K ×4; neighbours 8 O at 2.75–2.97 Å
K ×4; neighbours 8 O at 2.66–3.02 Å
H ×4; neighbours 1 O at 0.99 Å
H ×4; neighbours 1 O at 1.00 Å
I ×4; neighbours 3 O at 1.80–1.82 Å
I ×4; neighbours 3 O at 1.80–1.82 Å
I ×4; neighbours 3 O at 1.79–1.90 Å
I ×4; neighbours 4 O at 1.78–2.44 Å
O ×4; neighbours 1 I at 1.82 Å, 1 K at 2.90 Å
O ×4; neighbours 1 I at 1.80 Å, 1 K at 2.78 Å
O ×4; neighbours 1 I at 1.80 Å, 2 K at 2.78–2.93 Å
O ×4; neighbours 1 I at 1.80 Å, 2 K at 2.77–2.83 Å
O ×4; neighbours 1 I at 1.81 Å, 1 K at 2.97 Å
O ×4; neighbours 2 I at 1.82–2.44 Å, 2 K at 2.81–2.89 Å
O ×4; neighbours 1 I at 1.79 Å, 1 K at 2.77 Å
O ×4; neighbours 1 H at 0.99 Å, 1 I at 1.90 Å, 1 K at 2.66 Å
O ×4; neighbours 1 I at 1.80 Å, 1 K at 2.87 Å
O ×4; neighbours 1 I at 1.78 Å, 2 K at 2.68–2.79 Å
O ×4; neighbours 1 H at 1.00 Å, 1 I at 1.94 Å, 1 K at 3.02 Å
O ×4; neighbours 1 I at 1.79 Å, 1 K at 2.75 Å
Volume 151.7 Å³ per formula unit, formation energy -769 kJ/mol

---

Na2Ga3Ta5Si6S6O48
Space group P1 (No. 1), 210 atoms in the conventional cell
Cell: a = 8.610 Å, b = 14.960 Å, c = 22.114 Å, α = 89.67 °, β = 89.30 °, γ = 89.72 °
Na: neighbours 5 to 7 O at 2.26–2.98 Å
Ta: neighbours 6 O at 1.81–2.22 Å
Ga: neighbours 4 to 6 O at 1.76–2.27 Å
Si: neighbours 4 O at 1.56–1.68 Å
S: neighbours 4 O at 1.42–1.52 Å
O: neighbours 0 to 1 Si at 1.56–1.68 Å, 0 to 1 Ga at 1.76–2.27 Å, 0 to 1 Na at 2.26–2.98 Å, 0 to 1 S at 1.42–1.52 Å, 0 to 1 Ta at 1.81–2.22 Å
Volume 949.3 Å³ per formula unit, formation energy -16250 kJ/mol

---

LiCdHg2
Space group Fm-3m (No. 225), 16 atoms in the conventional cell
Cell: a = 6.767 Å
Li ×4; neighbours 8 Hg at 2.93 Å, 6 Cd at 3.38 Å
Cd ×4; neighbours 8 Hg at 2.93 Å, 6 Li at 3.38 Å
Hg ×8; neighbours 4 Cd at 2.93 Å, 4 Li at 2.93 Å
Volume 77.5 Å³ per formula unit, formation energy -102 kJ/mol

---

Pb3Fe3N5
Space group P-1 (No. 2), 22 atoms in the conventional cell
Cell: a = 5.751 Å, b = 8.222 Å, c = 8.524 Å, α = 106.48 °, β = 106.31 °, γ = 108.95 °
Fe ×2; neighbours 4 N at 1.94–2.04 Å
Fe ×2; neighbours 4 N at 1.92–1.98 Å, 2 Fe at 2.49–2.55 Å
Fe ×2; neighbours 4 N at 1.92–2.03 Å, 1 Fe at 2.55 Å
Pb ×2; neighbours 4 N at 2.31–2.99 Å
Pb ×2; neighbours 4 N at 2.32–2.84 Å
Pb ×2; neighbours 3 N at 2.28–2.32 Å
N ×2; neighbours 3 Fe at 1.98–2.04 Å, 2 Pb at 2.32–2.75 Å
N ×2; neighbours 2 Fe at 1.92 Å, 3 Pb at 2.28–2.99 Å
N ×2; neighbours 2 Fe at 1.98–2.01 Å, 2 Pb at 2.28–2.31 Å
N ×2; neighbours 3 Fe at 1.93–1.94 Å, 2 Pb at 2.55–2.84 Å
N ×2; neighbours 2 Fe at 1.94–1.97 Å, 2 Pb at 2.32–2.36 Å
Volume 166.6 Å³ per formula unit, formation energy 467 kJ/mol

---

Li2CoNi3O8
Space group C2/m (No. 12), 28 atoms in the conventional cell
Cell: a = 9.758 Å, b = 5.600 Å, c = 5.591 Å, β = 123.85 °
Li ×4; neighbours 4 O at 1.89–1.96 Å
Co ×2; neighbours 6 O at 1.90 Å
Ni ×4; neighbours 6 O at 1.87 Å
Ni ×2; neighbours 6 O at 1.87–2.05 Å
O ×8; neighbours 2 Ni at 1.87 Å, 1 Co at 1.90 Å, 1 Li at 1.90 Å
O ×4; neighbours 3 Ni at 1.87–2.05 Å, 1 Li at 1.89 Å
O ×4; neighbours 2 Ni at 1.88 Å, 1 Co at 1.90 Å, 1 Li at 1.96 Å
Volume 126.9 Å³ per formula unit, formation energy -1851 kJ/mol

---

Li2FeVP2O8F2
Space group P-1 (No. 2), 32 atoms in the conventional cell
Cell: a = 6.815 Å, b = 7.235 Å, c = 7.850 Å, α = 90.92 °, β = 91.75 °, γ = 117.70 °
Li ×2; neighbours 1 F at 1.88 Å, 4 O at 2.03–2.18 Å
Li ×2; neighbours 1 F at 1.88 Å, 4 O at 2.01–2.18 Å
V ×1; neighbours 4 O at 1.95–1.97 Å, 2 F at 1.99 Å
V ×1; neighbours 4 O at 1.93–2.00 Å, 2 F at 1.98 Å
Fe ×1; neighbours 4 O at 1.93–2.01 Å, 2 F at 1.97 Å
Fe ×1; neighbours 4 O at 1.95–1.98 Å, 2 F at 1.98 Å
P ×2; neighbours 4 O at 1.51–1.56 Å
P ×2; neighbours 4 O at 1.52–1.55 Å
O ×2; neighbours 1 P at 1.52 Å, 1 V at 1.95 Å
O ×2; neighbours 1 P at 1.54 Å, 1 V at 1.93 Å, 1 Li at 2.14 Å
O ×2; neighbours 1 P at 1.53 Å, 1 Fe at 1.93 Å, 1 Li at 2.13 Å
O ×2; neighbours 1 P at 1.54 Å, 1 V at 1.97 Å, 1 Li at 2.03 Å
O ×2; neighbours 1 P at 1.51 Å, 1 Fe at 1.95 Å
O ×2; neighbours 1 P at 1.53 Å, 1 Fe at 1.98 Å, 1 Li at 2.01 Å
O ×2; neighbours 1 P at 1.55 Å, 1 Fe at 2.01 Å, 2 Li at 2.10–2.18 Å
O ×2; neighbours 1 P at 1.56 Å, 1 V at 2.00 Å, 2 Li at 2.12–2.18 Å
F ×2; neighbours 1 Li at 1.88 Å, 1 Fe at 1.97 Å, 1 V at 1.99 Å
F ×2; neighbours 1 Li at 1.88 Å, 1 Fe at 1.98 Å, 1 V at 1.98 Å
Volume 171.2 Å³ per formula unit, formation energy -4049 kJ/mol